Relaxed crystal structures (calculated, from a machine-learned potential, ±0.03 eV per atom)

Na3NiO2
Space group P4_2/mnm (No. 136), 24 atoms in the conventional cell
Cell: a = 9.365 Å, c = 4.573 Å
Na ×8; neighbours 4 O at 2.32–2.41 Å
Na ×4; neighbours 2 O at 2.25 Å
Ni ×4; neighbours 2 O at 1.77 Å
O ×8; neighbours 1 Ni at 1.77 Å, 5 Na at 2.25–2.41 Å
Volume 100.3 Å³ per formula unit, formation energy -7.70 eV per formula unit

NaNi3O5
Space group Pnma (No. 62), 36 atoms in the conventional cell
Cell: a = 8.284 Å, b = 2.840 Å, c = 15.060 Å
Na ×4; neighbours 7 O at 2.39–2.52 Å
Ni ×4; neighbours 6 O at 1.85–1.97 Å
Ni ×4; neighbours 6 O at 1.94–2.18 Å
Ni ×4; neighbours 6 O at 1.89–2.14 Å
O ×4; neighbours 6 Ni at 1.97–2.18 Å
O ×4; neighbours 3 Ni at 1.87–1.89 Å, 2 Na at 2.52 Å
O ×4; neighbours 3 Ni at 1.85–1.93 Å, 1 Na at 2.39 Å
O ×4; neighbours 3 Ni at 1.88–1.94 Å, 2 Na at 2.43 Å
O ×4; neighbours 3 Ni at 1.90–1.99 Å, 2 Na at 2.45 Å
Volume 88.6 Å³ per formula unit, formation energy -10.62 eV per formula unit

Na4Ni9O18
Space group P-1 (No. 2), 31 atoms in the conventional cell
Cell: a = 6.997 Å, b = 7.067 Å, c = 7.388 Å, α = 89.98 °, β = 76.72 °, γ = 74.53 °
Na ×2; neighbours 6 O at 2.30–2.58 Å
Na ×2; neighbours 6 O at 2.27–2.62 Å
Ni ×2; neighbours 6 O at 1.84–2.04 Å
Ni ×2; neighbours 6 O at 1.85–1.90 Å
Ni ×2; neighbours 6 O at 1.85–2.06 Å
Ni ×2; neighbours 6 O at 1.84–1.92 Å
Ni ×1; neighbours 6 O at 1.87 Å
O ×2; neighbours 3 Ni at 1.84–2.04 Å, 1 Na at 2.30 Å
O ×2; neighbours 3 Ni at 1.85–2.06 Å, 2 Na at 2.42–2.49 Å
O ×2; neighbours 3 Ni at 1.87–1.91 Å, 1 Na at 2.29 Å
O ×2; neighbours 3 Ni at 1.86–2.04 Å, 1 Na at 2.37 Å
O ×2; neighbours 3 Ni at 1.87–1.92 Å, 2 Na at 2.42–2.62 Å
O ×2; neighbours 3 Ni at 1.87–1.91 Å, 1 Na at 2.46 Å
O ×2; neighbours 3 Ni at 1.85–1.88 Å, 1 Na at 2.34 Å
O ×2; neighbours 3 Ni at 1.87–1.90 Å, 1 Na at 2.27 Å
O ×2; neighbours 3 Ni at 1.85–2.05 Å, 2 Na at 2.34–2.58 Å
Volume 342.0 Å³ per formula unit, formation energy -36.59 eV per formula unit

Na4Ni7O16
Space group P1 (No. 1), 27 atoms in the conventional cell
Cell: a = 6.892 Å, b = 6.974 Å, c = 7.459 Å, α = 69.80 °, β = 78.50 °, γ = 65.01 °
Na ×1; neighbours 6 O at 2.28–2.56 Å
Na ×1; neighbours 6 O at 2.32–2.53 Å
Na ×1; neighbours 6 O at 2.11–2.18 Å
Na ×1; neighbours 6 O at 2.27–2.86 Å
Ni ×1; neighbours 6 O at 1.84–1.90 Å
Ni ×1; neighbours 6 O at 1.85–1.91 Å
Ni ×1; neighbours 6 O at 1.84–1.91 Å
Ni ×1; neighbours 6 O at 1.86–1.88 Å
Ni ×1; neighbours 6 O at 1.83–1.93 Å
Ni ×1; neighbours 6 O at 1.86–1.88 Å
Ni ×1; neighbours 6 O at 1.84–1.91 Å
O ×1; neighbours 2 Ni at 1.84 Å, 2 Na at 2.14–2.28 Å
O ×1; neighbours 3 Ni at 1.89–1.91 Å, 2 Na at 2.56 Å
O ×1; neighbours 2 Ni at 1.84 Å, 1 Na at 2.11 Å
O ×1; neighbours 3 Ni at 1.87–1.90 Å, 1 Na at 2.35 Å
O ×1; neighbours 3 Ni at 1.87–1.91 Å, 1 Na at 2.42 Å
O ×1; neighbours 3 Ni at 1.87–1.93 Å, 2 Na at 2.45–2.86 Å
O ×1; neighbours 3 Ni at 1.86–1.89 Å, 1 Na at 2.28 Å
O ×1; neighbours 3 Ni at 1.87–1.91 Å, 1 Na at 2.53 Å
O ×1; neighbours 3 Ni at 1.88–1.90 Å, 1 Na at 2.32 Å
O ×1; neighbours 3 Ni at 1.88–1.90 Å, 1 Na at 2.50 Å
O ×1; neighbours 3 Ni at 1.88 Å
O ×1; neighbours 2 Ni at 1.85 Å, 2 Na at 2.16–2.31 Å
O ×1; neighbours 2 Ni at 1.83 Å, 2 Na at 2.11–2.34 Å
O ×1; neighbours 2 Ni at 1.87 Å, 3 Na at 2.14–2.53 Å
O ×1; neighbours 3 Ni at 1.86–1.89 Å, 1 Na at 2.27 Å
O ×1; neighbours 2 Ni at 1.86 Å, 3 Na at 2.18–2.42 Å
Volume 304.3 Å³ per formula unit, formation energy -29.46 eV per formula unit

Na2NiO2
Space group I4/mmm (No. 139), 10 atoms in the conventional cell
Cell: a = 4.317 Å, c = 10.143 Å
Na ×4; neighbours 4 O at 2.31 Å
Ni ×2; neighbours 2 O at 1.70 Å
O ×4; neighbours 1 Ni at 1.70 Å, 4 Na at 2.31 Å
Volume 94.5 Å³ per formula unit, formation energy -6.67 eV per formula unit

NaNiO2
Space group P2_1/c (No. 14), 8 atoms in the conventional cell
Cell: a = 5.422 Å, b = 2.995 Å, c = 4.990 Å, β = 106.46 °
Na ×2; neighbours 6 O at 2.26–2.42 Å
Ni ×2; neighbours 6 O at 1.90–2.11 Å
O ×4; neighbours 3 Ni at 1.90–2.11 Å, 3 Na at 2.26–2.42 Å
Volume 38.9 Å³ per formula unit, formation energy -5.59 eV per formula unit

Na4Ni5O10
Space group P-1 (No. 2), 19 atoms in the conventional cell
Cell: a = 5.106 Å, b = 6.248 Å, c = 6.839 Å, α = 109.99 °, β = 96.41 °, γ = 106.13 °
Na ×2; neighbours 6 O at 2.27–2.41 Å
Na ×2; neighbours 6 O at 2.28–2.39 Å
Ni ×2; neighbours 6 O at 1.88–1.92 Å
Ni ×1; neighbours 6 O at 2.01–2.08 Å
Ni ×2; neighbours 6 O at 1.87–2.07 Å
O ×2; neighbours 3 Ni at 1.87–2.07 Å, 2 Na at 2.30–2.32 Å
O ×2; neighbours 3 Ni at 1.89–2.08 Å, 2 Na at 2.27–2.30 Å
O ×2; neighbours 3 Ni at 1.92–2.03 Å, 3 Na at 2.35–2.40 Å
O ×2; neighbours 3 Ni at 1.89–2.01 Å, 2 Na at 2.28–2.32 Å
O ×2; neighbours 3 Ni at 1.89–2.07 Å, 3 Na at 2.32–2.41 Å
Volume 191.7 Å³ per formula unit, formation energy -25.46 eV per formula unit

NaNi2O3
Space group P-3m1 (No. 164), 6 atoms in the conventional cell
Cell: a = 2.946 Å, c = 7.580 Å
Na ×1; neighbours 6 O at 2.33 Å
Ni ×2; neighbours 6 O at 1.96–2.10 Å
O ×2; neighbours 3 Ni at 1.96 Å, 3 Na at 2.33 Å
O ×1; neighbours 6 Ni at 2.10 Å
Volume 57.0 Å³ per formula unit, formation energy -7.86 eV per formula unit